Crystal structures (computed, ±1.2 kcal/mol per atom)

### MgV2Mo2O10
Space group C2/m (No. 12), 30 atoms in the conventional cell
Cell: a = 9.714 Å, b = 10.079 Å, c = 3.993 Å, β = 95.20 °
Mg ×2 at 0.0000 0.0000 0.0000; neighbours 6 O at 2.04–2.17 Å
V ×4 at 0.7529 0.0000 0.3022; neighbours 6 O at 1.82–2.24 Å
Mo ×4 at 0.5000 0.2399 0.5000; neighbours 4 O at 1.75–1.79 Å
O ×8 at 0.4002 0.3549 0.2387; neighbours 1 Mo at 1.79 Å, 1 Mg at 2.04 Å, 1 V at 2.08 Å
O ×8 at 0.6079 0.8579 0.2751; neighbours 1 Mo at 1.75 Å, 1 V at 2.00 Å
O ×4 at 0.7913 0.0000 0.7575; neighbours 2 V at 1.82–2.24 Å, 1 Mg at 2.17 Å
Volume 194.7 Å³ per formula unit, formation energy -751 kcal/mol

---

### NaScTiO4
Space group P1 (No. 1), 28 atoms in the conventional cell
Cell: a = 3.043 Å, b = 9.252 Å, c = 10.873 Å, α = 90.01 °, β = 90.11 °, γ = 90.01 °
Na ×1 at 0.4947 0.7477 0.8985; neighbours 8 O at 2.39–2.67 Å
Na ×1 at 0.4990 0.2477 0.1015; neighbours 8 O at 2.40–2.67 Å
Na ×1 at 0.0084 0.2600 0.5972; neighbours 8 O at 2.38–2.70 Å
Na ×1 at 0.0078 0.7601 0.4028; neighbours 8 O at 2.38–2.70 Å
Sc ×1 at 0.5053 0.5754 0.1419; neighbours 6 O at 2.08–2.13 Å
Sc ×1 at 0.5001 0.0753 0.8582; neighbours 6 O at 2.08–2.13 Å
Sc ×1 at 0.5031 0.5774 0.6481; neighbours 6 O at 2.06–2.15 Å
Sc ×1 at 0.5020 0.0774 0.3519; neighbours 6 O at 2.06–2.15 Å
Ti ×1 at 0.0527 0.4397 0.3648; neighbours 6 O at 1.90–2.15 Å
Ti ×1 at 0.9519 0.9397 0.6352; neighbours 6 O at 1.89–2.15 Å
Ti ×1 at 0.9581 0.4180 0.8597; neighbours 6 O at 1.88–2.14 Å
Ti ×1 at 0.9582 0.9180 0.1403; neighbours 6 O at 1.88–2.14 Å
O ×1 at 0.5047 0.8009 0.6016; neighbours 2 Ti at 1.91–2.15 Å, 1 Sc at 2.13 Å, 2 Na at 2.66–2.68 Å
O ×1 at 0.5006 0.3009 0.3983; neighbours 2 Ti at 1.91–2.15 Å, 1 Sc at 2.13 Å, 2 Na at 2.66–2.68 Å
O ×1 at 0.0016 0.2153 0.9105; neighbours 1 Ti at 1.96 Å, 2 Sc at 2.08 Å, 2 Na at 2.58 Å
O ×1 at 0.0046 0.7154 0.0895; neighbours 1 Ti at 1.96 Å, 2 Sc at 2.08 Å, 2 Na at 2.58–2.61 Å
O ×1 at 0.5111 0.8742 0.2566; neighbours 2 Ti at 1.90–2.14 Å, 1 Sc at 2.15 Å, 2 Na at 2.43–2.45 Å
O ×1 at 0.5105 0.3742 0.7434; neighbours 2 Ti at 1.90–2.14 Å, 1 Sc at 2.15 Å, 2 Na at 2.44 Å
O ×1 at 0.0013 0.1039 0.2218; neighbours 1 Ti at 1.94 Å, 2 Sc at 2.09 Å, 2 Na at 2.40 Å
O ×1 at 0.0024 0.6038 0.7782; neighbours 1 Ti at 1.94 Å, 2 Sc at 2.09 Å, 2 Na at 2.39–2.42 Å
O ×1 at 0.5028 0.5771 0.3355; neighbours 2 Ti at 1.90–2.13 Å, 1 Sc at 2.11 Å, 2 Na at 2.38–2.40 Å
O ×1 at 0.5035 0.0771 0.6645; neighbours 2 Ti at 1.89–2.13 Å, 1 Sc at 2.11 Å, 2 Na at 2.38–2.40 Å
O ×1 at 0.0066 0.4285 0.1903; neighbours 1 Ti at 1.91 Å, 2 Sc at 2.10 Å, 2 Na at 2.45–2.47 Å
O ×1 at 0.9986 0.9284 0.8097; neighbours 1 Ti at 1.91 Å, 2 Sc at 2.10 Å, 2 Na at 2.45–2.47 Å
O ×1 at 0.5014 0.9707 0.0323; neighbours 2 Ti at 1.88–2.09 Å, 1 Sc at 2.13 Å, 2 Na at 2.52–2.67 Å
O ×1 at 0.5031 0.4708 0.9677; neighbours 2 Ti at 1.88–2.09 Å, 1 Sc at 2.13 Å, 2 Na at 2.53–2.67 Å
O ×1 at 0.0033 0.0113 0.4668; neighbours 1 Ti at 1.95 Å, 2 Sc at 2.06 Å, 2 Na at 2.43–2.70 Å
O ×1 at 0.0026 0.5112 0.5332; neighbours 1 Ti at 1.95 Å, 2 Sc at 2.06 Å, 2 Na at 2.43–2.70 Å
Volume 76.5 Å³ per formula unit, formation energy -530 kcal/mol

---

### Li3RhN2
Space group P2_1/c (No. 14), 24 atoms in the conventional cell
Cell: a = 6.459 Å, b = 7.488 Å, c = 7.986 Å, β = 119.70 °
Li ×4 at 0.2049 0.0234 0.0407; neighbours 4 N at 2.00–2.20 Å
Li ×4 at 0.9868 0.3420 0.8135; neighbours 2 N at 2.10–2.19 Å
Li ×4 at 0.6546 0.3327 0.9204; neighbours 1 N at 1.99 Å
Rh ×4 at 0.2248 0.1558 0.7042; neighbours 2 N at 1.83–1.85 Å
N ×4 at 0.0319 0.7907 0.9633; neighbours 1 Rh at 1.83 Å, 5 Li at 1.99–2.19 Å
N ×4 at 0.5536 0.5317 0.5798; neighbours 1 N at 1.21 Å, 1 Rh at 1.85 Å, 2 Li at 2.15–2.20 Å
Volume 83.9 Å³ per formula unit, formation energy -13 kcal/mol

---

### Tl3S
Space group P-1 (No. 2), 8 atoms in the conventional cell
Cell: a = 6.216 Å, b = 6.572 Å, c = 6.582 Å, α = 60.25 °, β = 82.71 °, γ = 68.23 °
Tl ×2 at 0.7709 0.7413 0.0883; neighbours 2 S at 2.88–2.96 Å
Tl ×2 at 0.6784 0.2024 0.2377; neighbours 3 S at 2.87–3.51 Å
Tl ×2 at 0.7623 0.3051 0.6613; neighbours 2 S at 2.89–3.11 Å
S ×2 at 0.1765 0.2777 0.3441; neighbours 7 Tl at 2.87–3.51 Å
Volume 108.1 Å³ per formula unit, formation energy -13 kcal/mol

---

### Ca3Cu2Br2O4
Space group I4/mmm (No. 139), 22 atoms in the conventional cell
Cell: a = 3.845 Å, c = 23.501 Å
Ca ×4 at 0.0000 0.0000 0.8676; neighbours 4 O at 2.45 Å, 4 Br at 3.06 Å
Ca ×2 at 0.5000 0.5000 0.5000; neighbours 8 O at 2.49 Å
Cu ×4 at 0.0000 0.0000 0.5671; neighbours 4 O at 1.92 Å, 1 Br at 2.93 Å
Br ×4 at 0.0000 0.0000 0.6919; neighbours 1 Cu at 2.93 Å, 4 Ca at 3.06 Å
O ×8 at 0.5000 0.0000 0.5676; neighbours 2 Cu at 1.92 Å, 4 Ca at 2.45–2.49 Å
Volume 173.7 Å³ per formula unit, formation energy -545 kcal/mol

---

### Mn2ReFe
Space group I4/mmm (No. 139), 8 atoms in the conventional cell
Cell: a = 3.655 Å, c = 7.302 Å
Mn ×4 at 0.5000 0.0000 0.2500; neighbours 4 Re at 2.58 Å, 4 Fe at 2.58 Å, 10 Mn at 2.58–3.65 Å
Fe ×2 at 0.0000 0.0000 0.5000; neighbours 8 Mn at 2.58 Å, 6 Re at 2.58–3.65 Å
Re ×2 at 0.0000 0.0000 0.0000; neighbours 8 Mn at 2.58 Å, 6 Fe at 2.58–3.65 Å, 4 Re at 3.65 Å
Volume 48.8 Å³ per formula unit, formation energy 12 kcal/mol

---

### ZnCr2S4
Space group Fd-3m (No. 227), 56 atoms in the conventional cell, origin choice 2
Cell: a = 9.964 Å
Zn ×8 at 0.6250 0.6250 0.1250; neighbours 4 S at 2.33 Å
Cr ×16 at 0.2500 0.5000 0.2500; neighbours 6 S at 2.40 Å
S ×32 at 0.7598 0.7598 0.2598; neighbours 1 Zn at 2.33 Å, 3 Cr at 2.40 Å
Volume 123.7 Å³ per formula unit, formation energy -161 kcal/mol

---

### Dy3Al2
Space group P4_2/mnm (No. 136), 20 atoms in the conventional cell
Cell: a = 8.193 Å, c = 7.470 Å
Dy ×4 at 0.5000 0.0000 0.2500; neighbours 4 Al at 3.30 Å, 10 Dy at 3.49–3.73 Å
Dy ×4 at 0.8479 0.1521 0.5000; neighbours 6 Al at 3.03–3.19 Å, 11 Dy at 3.53–4.67 Å
Dy ×4 at 0.2033 0.7967 0.0000; neighbours 6 Al at 3.08–3.09 Å, 11 Dy at 3.49–4.71 Å
Al ×8 at 0.1184 0.1184 0.8049; neighbours 2 Al at 2.74–2.91 Å, 8 Dy at 3.03–3.30 Å
Volume 125.4 Å³ per formula unit, formation energy -46 kcal/mol